# Crystal structures (calculated, ±1.2 kcal/mol per atom)

CuAuZn2
Space group Pmmn (No. 59), 8 atoms in the conventional cell, origin choice 2
Cell: a = 4.413 Å, b = 5.656 Å, c = 4.521 Å
Zn ×4 at 0.2500 0.4994 0.8018; neighbours 4 Cu at 2.65–2.68 Å, 4 Au at 2.66 Å, 4 Zn at 2.82–2.84 Å
Cu ×2 at 0.7500 0.2500 0.6944; neighbours 8 Zn at 2.65–2.68 Å, 4 Au at 2.83 Å
Au ×2 at 0.2500 0.2500 0.3035; neighbours 8 Zn at 2.66 Å, 4 Cu at 2.83 Å
Volume 56.4 Å³ per formula unit, formation energy -19 kcal/mol

ZrCu2Au
Space group Fm-3m (No. 225), 16 atoms in the conventional cell
Cell: a = 6.225 Å
Zr ×4 at 0.0000 0.0000 0.5000; neighbours 8 Cu at 2.70 Å, 6 Au at 3.11 Å
Cu ×8 at 0.7500 0.2500 0.7500; neighbours 4 Zr at 2.70 Å, 4 Au at 2.70 Å, 6 Cu at 3.11 Å
Au ×4 at 0.5000 0.0000 0.5000; neighbours 8 Cu at 2.70 Å, 6 Zr at 3.11 Å
Volume 60.3 Å³ per formula unit, formation energy -27 kcal/mol

ZrCuAu2
Space group I4/mmm (No. 139), 8 atoms in the conventional cell
Cell: a = 4.577 Å, c = 6.438 Å
Zr ×2 at 0.0000 0.0000 0.5000; neighbours 8 Au at 2.80 Å, 6 Cu at 3.22–3.24 Å
Cu ×2 at 0.0000 0.0000 0.0000; neighbours 8 Au at 2.80 Å, 6 Zr at 3.22–3.24 Å
Au ×4 at 0.5000 0.0000 0.7500; neighbours 4 Cu at 2.80 Å, 4 Zr at 2.80 Å, 6 Au at 3.22–3.24 Å
Volume 67.4 Å³ per formula unit, formation energy -35 kcal/mol

Dy14Au51
Space group P-6 (No. 174), 65 atoms in the conventional cell
Cell: a = 12.504 Å, c = 9.119 Å
Dy ×3 at 0.6578 0.5270 0.0000; neighbours 14 Au at 3.02–3.33 Å, 3 Dy at 4.01–4.29 Å
Dy ×3 at 0.0069 0.8077 0.0000; neighbours 14 Au at 3.01–3.25 Å, 3 Dy at 4.01–4.24 Å
Dy ×3 at 0.0616 0.2826 0.5000; neighbours 15 Au at 3.01–3.95 Å, 3 Dy at 4.36–4.79 Å
Dy ×3 at 0.6193 0.0683 0.5000; neighbours 14 Au at 2.91–3.32 Å, 3 Dy at 4.36–4.79 Å
Dy ×2 at 0.3333 0.6667 0.1956; neighbours 15 Au at 3.01–3.25 Å, 1 Dy at 3.57 Å
Au ×6 at 0.7088 0.5508 0.3475; neighbours 7 Au at 2.73–2.96 Å, 4 Dy at 3.11–3.22 Å
Au ×6 at 0.9516 0.7818 0.3489; neighbours 7 Au at 2.74–2.97 Å, 4 Dy at 3.09–3.24 Å
Au ×1 at 0.6667 0.3333 0.5000; neighbours 8 Au at 2.83–2.86 Å, 3 Dy at 3.06 Å
Au ×1 at 0.0000 0.0000 0.5000; neighbours 8 Au at 2.82–2.84 Å, 3 Dy at 3.22 Å
Au ×6 at 0.9972 0.2269 0.1638; neighbours 7 Au at 2.74–2.99 Å, 4 Dy at 3.02–3.16 Å
Au ×6 at 0.6735 0.1103 0.1637; neighbours 7 Au at 2.75–3.11 Å, 4 Dy at 3.04–3.13 Å
Au ×6 at 0.2551 0.3962 0.2642; neighbours 8 Au at 2.74–3.00 Å, 4 Dy at 3.01–3.32 Å
Au ×6 at 0.4072 0.9294 0.2716; neighbours 8 Au at 2.73–3.11 Å, 4 Dy at 3.01–3.33 Å
Au ×2 at 0.6667 0.3333 0.1901; neighbours 7 Au at 2.83–2.88 Å, 3 Dy at 3.02 Å
Au ×2 at 0.0000 0.0000 0.1911; neighbours 7 Au at 2.82–2.87 Å, 3 Dy at 3.01 Å
Au ×3 at 0.1556 0.4316 0.0000; neighbours 8 Au at 2.68–2.87 Å, 4 Dy at 3.16–3.20 Å
Au ×3 at 0.5146 0.9075 0.0000; neighbours 8 Au at 2.68–2.89 Å, 4 Dy at 3.09–3.25 Å
Au ×3 at 0.3569 0.5530 0.5000; neighbours 6 Au at 2.75–2.80 Å, 5 Dy at 2.91–3.95 Å
Volume 1234.8 Å³ per formula unit, formation energy -917 kcal/mol

# Crystal structures (±0.05 eV per atom)

### DyAu
Space group Pm-3m (No. 221), 2 atoms in the conventional cell
Cell: a = 3.545 Å
Dy ×1; neighbours 8 Au at 3.07 Å, 6 Dy at 3.54 Å
Au ×1; neighbours 8 Dy at 3.07 Å
Volume 44.5 Å³ per formula unit, formation energy −1.67 eV per formula unit
Same arrangement of atoms: BePd, HoIn, MgTb, MgCe

### DyAu3
Space group Pmmn (No. 59), 8 atoms in the conventional cell
Cell: a = 4.935 Å, b = 6.086 Å, c = 5.070 Å
Dy ×2; neighbours 12 Au at 2.96–3.04 Å, 4 Dy at 4.23 Å
Au ×4; neighbours 8 Au at 2.89–3.12 Å, 4 Dy at 2.96–3.02 Å
Au ×2; neighbours 8 Au at 2.89–3.04 Å, 4 Dy at 2.99–3.04 Å
Volume 76.1 Å³ per formula unit, formation energy −2.74 eV per formula unit